# Crystal structures (calculated, from a machine-learned potential, ±0.03 eV/atom)

CaMg5C6O18
Space group P-1 (No. 2), 30 atoms in the conventional cell
Cell: a = 5.760 Å, b = 7.412 Å, c = 8.091 Å, α = 111.28 °, β = 103.45 °, γ = 105.41 °
Ca ×1 at 0.5000 0.5000 0.0000
Mg ×2 at 0.8340 0.3348 0.6659
Mg ×1 at 0.5000 0.0000 0.0000
Mg ×2 at 0.8326 0.8356 0.6676
C ×2 at 0.3309 0.0749 0.6582
C ×2 at 0.6734 0.4116 0.3398
C ×2 at 0.0112 0.7561 0.0022
O ×2 at 0.5241 0.2502 0.7439
O ×2 at 0.8489 0.5988 0.4264
O ×2 at 0.1883 0.9415 0.0876
O ×2 at 0.5771 0.3268 0.4340
O ×2 at 0.9395 0.6648 0.0990
O ×2 at 0.2384 0.9938 0.7568
O ×2 at 0.7710 0.0175 0.5241
O ×2 at 0.0987 0.3386 0.1808
O ×2 at 0.4057 0.6887 0.8413
Volume 288.8 Å³ per formula unit, formation energy -2.351 eV/atom

---

NaTi3NbSi3S3O24
Space group P1 (No. 1), 105 atoms in the conventional cell
Cell: a = 8.581 Å, b = 8.596 Å, c = 22.019 Å, α = 89.21 °, β = 89.39 °, γ = 60.14 °
Na: neighbours 6 O at 2.27–2.82 Å
Ti: neighbours 6 O at 1.75–2.32 Å
Nb: neighbours 6 O at 1.80–2.22 Å
Si: neighbours 4 O at 1.57–1.67 Å
S: neighbours 4 O at 1.43–1.51 Å
O: neighbours 0 to 1 S at 1.43–1.51 Å, 0 to 1 Ti at 1.75–2.32 Å, 0 to 1 Si at 1.57–1.67 Å, 0 to 1 Nb at 1.80–2.22 Å, 0 to 1 Na at 2.27–2.82 Å
Volume 469.4 Å³ per formula unit, formation energy -2.525 eV/atom